Relaxed crystal structures (calculated, from a machine-learned potential, ±0.05 eV per atom)

LaH6C2NSO9
Space group P2_1/c (No. 14), 80 atoms in the conventional cell
Cell: a = 6.757 Å, b = 8.726 Å, c = 15.015 Å, β = 112.00 °
La ×4; neighbours 8 O at 2.44–2.56 Å
H ×4; neighbours 1 N at 1.03 Å
H ×4; neighbours 1 N at 1.02 Å
H ×4; neighbours 1 N at 1.02 Å
H ×4; neighbours 1 O at 0.98 Å
H ×4; neighbours 1 O at 0.97 Å
H ×4; neighbours 1 N at 1.02 Å
C ×4; neighbours 2 O at 1.25 Å, 1 C at 1.54 Å
C ×4; neighbours 2 O at 1.25 Å, 1 C at 1.54 Å
S ×4; neighbours 4 O at 1.46–1.48 Å
N ×4; neighbours 4 H at 1.02 Å
O ×4; neighbours 1 S at 1.47 Å, 1 La at 2.44 Å
O ×4; neighbours 1 S at 1.47 Å, 1 La at 2.44 Å
O ×4; neighbours 1 C at 1.25 Å, 1 La at 2.54 Å
O ×4; neighbours 2 H at 0.97 Å, 1 La at 2.50 Å
O ×4; neighbours 1 C at 1.26 Å, 1 La at 2.55 Å
O ×4; neighbours 1 C at 1.25 Å, 1 La at 2.56 Å
O ×4; neighbours 1 S at 1.48 Å, 1 La at 2.45 Å
O ×4; neighbours 1 C at 1.25 Å, 1 La at 2.53 Å
O ×4; neighbours 1 S at 1.46 Å
Volume 205.2 Å³ per formula unit, formation energy -30.71 eV per formula unit

---

Na3YNbSi2PO12
Space group Cc (No. 9), 80 atoms in the conventional cell
Cell: a = 15.693 Å, b = 9.067 Å, c = 9.122 Å, β = 125.36 °
Na ×4; neighbours 6 O at 2.41–2.68 Å
Na ×4; neighbours 7 O at 2.35–3.02 Å
Na ×4; neighbours 8 O at 2.35–2.99 Å
Y ×4; neighbours 6 O at 2.05–2.26 Å
Nb ×4; neighbours 6 O at 1.93–2.19 Å
Si ×4; neighbours 4 O at 1.58–1.72 Å
Si ×4; neighbours 4 O at 1.56–1.69 Å
P ×4; neighbours 4 O at 1.50–1.59 Å
O ×4; neighbours 1 P at 1.50 Å, 1 Y at 2.23 Å, 1 Na at 2.47 Å
O ×4; neighbours 1 Si at 1.59 Å, 1 Y at 2.16 Å, 2 Na at 2.43–2.85 Å
O ×4; neighbours 1 Si at 1.56 Å, 1 Y at 2.05 Å, 1 Na at 2.57 Å
O ×4; neighbours 1 Si at 1.69 Å, 1 Nb at 1.93 Å, 1 Na at 2.44 Å
O ×4; neighbours 1 Si at 1.72 Å, 1 Nb at 1.96 Å, 2 Na at 2.69–3.02 Å
O ×4; neighbours 1 P at 1.59 Å, 1 Nb at 1.99 Å, 1 Na at 2.99 Å
O ×4; neighbours 1 Si at 1.60 Å, 1 Y at 2.25 Å, 3 Na at 2.35–2.54 Å
O ×4; neighbours 1 Si at 1.58 Å, 1 Y at 2.15 Å, 2 Na at 2.55–2.68 Å
O ×4; neighbours 1 P at 1.51 Å, 1 Y at 2.26 Å, 2 Na at 2.43–2.64 Å
O ×4; neighbours 1 P at 1.55 Å, 1 Nb at 2.19 Å, 2 Na at 2.41 Å
O ×4; neighbours 1 Si at 1.65 Å, 1 Nb at 2.02 Å, 2 Na at 2.35–2.63 Å
O ×4; neighbours 1 Si at 1.64 Å, 1 Nb at 1.97 Å, 2 Na at 2.48–2.87 Å
Volume 264.6 Å³ per formula unit, formation energy -57.84 eV per formula unit

Relaxed crystal structure (±0.7 kcal/mol per atom)

### LiPr2Ta2Cl2O7
Space group C2/m (No. 12), 28 atoms in the conventional cell
Cell: a = 15.307 Å, b = 3.997 Å, c = 6.954 Å, β = 114.61 °
Li ×2 at 0.5000 0.0000 0.5000
Pr ×4 at 0.3089 0.0000 0.8433
Ta ×4 at 0.4654 0.5000 0.1928
Cl ×4 at 0.1775 0.5000 0.5626
O ×4 at 0.4590 0.0000 0.1856
O ×4 at 0.4165 0.5000 0.8489
O ×2 at 0.5000 0.5000 0.5000
O ×4 at 0.3232 0.5000 0.0696
Volume 193.4 Å³ per formula unit, formation energy -1014 kcal/mol